Crystal structures (computed, ±3 kJ/mol per atom)

BaSrI4
Space group P2_1/c (No. 14), 24 atoms in the conventional cell
Cell: a = 8.778 Å, b = 12.803 Å, c = 10.461 Å, β = 117.69 °
Ba ×4 at 0.3698 0.0071 0.6828
Sr ×4 at 0.0767 0.3590 0.6519
I ×4 at 0.2585 0.9301 0.3349
I ×4 at 0.2496 0.4811 0.4638
I ×4 at 0.5461 0.7601 0.6905
I ×4 at 0.0007 0.8395 0.5678
Volume 260.2 Å³ per formula unit, formation energy -1156 kJ/mol

Ba2SrI6
Space group P2_1/c (No. 14), 18 atoms in the conventional cell
Cell: a = 7.676 Å, b = 9.004 Å, c = 13.389 Å, β = 123.70 °
Ba ×4 at 0.2906 0.8866 0.7487
Sr ×2 at 0.0000 0.5000 0.5000
I ×4 at 0.1406 0.9635 0.2708
I ×4 at 0.7766 0.6808 0.9404
I ×4 at 0.4116 0.6784 0.5646
Volume 384.9 Å³ per formula unit, formation energy -1757 kJ/mol

Ba2SrI6
Space group Ia-3 (No. 206), 72 atoms in the conventional cell
Cell: a = 14.888 Å
Ba ×16 at 0.3389 0.6611 0.1611
Sr ×8 at 0.5000 0.5000 0.5000
I ×48 at 0.8343 0.4336 0.3751
Volume 412.5 Å³ per formula unit, formation energy -1663 kJ/mol

BaSr2I6
Space group P2_1/c (No. 14), 36 atoms in the conventional cell
Cell: a = 8.485 Å, b = 7.889 Å, c = 24.035 Å, β = 90.26 °
Ba ×4 at 0.1648 0.4713 0.5916
Sr ×4 at 0.2508 0.0235 0.7515
Sr ×4 at 0.3477 0.5437 0.9094
I ×4 at 0.0476 0.7155 0.8110
I ×4 at 0.1420 0.2232 0.8600
I ×4 at 0.1004 0.7481 0.9854
I ×4 at 0.4045 0.2395 0.5090
I ×4 at 0.3605 0.8188 0.6440
I ×4 at 0.4650 0.3106 0.6843
Volume 402.2 Å³ per formula unit, formation energy -1711 kJ/mol

BaSrI4
Space group C2/m (No. 12), 24 atoms in the conventional cell
Cell: a = 13.710 Å, b = 10.260 Å, c = 10.165 Å, β = 128.71 °
Ba ×4 at 0.7601 0.0000 0.9444
Sr ×4 at 0.2500 0.2500 0.5000
I ×4 at 0.0902 0.0000 0.2481
I ×4 at 0.9390 0.5000 0.7103
I ×8 at 0.6762 0.2925 0.7434
Volume 278.9 Å³ per formula unit, formation energy -1148 kJ/mol

BaSrI4
Space group Pbcn (No. 60), 24 atoms in the conventional cell
Cell: a = 7.415 Å, b = 19.388 Å, c = 8.169 Å
Ba ×4 at 0.0000 0.1775 0.2500
Sr ×4 at 0.0000 0.4341 0.2500
I ×8 at 0.7486 0.3117 0.3973
I ×8 at 0.7485 0.0505 0.4263
Volume 293.6 Å³ per formula unit, formation energy -1143 kJ/mol

BaSrI4
Space group Pnma (No. 62), 24 atoms in the conventional cell
Cell: a = 10.119 Å, b = 10.974 Å, c = 10.962 Å
Ba ×4 at 0.7507 0.2500 0.2499
Sr ×4 at 0.5018 0.2500 0.7611
I ×8 at 0.4994 0.5450 0.7709
I ×4 at 0.7377 0.7500 0.4397
I ×4 at 0.7410 0.2500 0.5603
Volume 304.3 Å³ per formula unit, formation energy -1134 kJ/mol

BaSrI4
Space group R-3m (No. 166), 18 atoms in the conventional cell
Cell: a = 5.708 Å, c = 27.829 Å
Ba ×3 at 0.0000 0.0000 0.0000
Sr ×3 at 0.6667 0.3333 0.8333
I ×6 at 0.6667 0.3333 0.9554
I ×6 at 0.0000 0.0000 0.8720
Volume 261.8 Å³ per formula unit, formation energy -1157 kJ/mol
Same arrangement of atoms: TaVH4, CeSnO4, CePrO4, BaCaI4